## Li2Ca polymorphs (calculated, ±7 meV/atom)

1) P6_3/mmc, 83.9 Å³ per formula unit, energy above the lowest 0 meV/atom
   Li: 6 Li at 3.07–3.12 Å, 6 Ca at 3.62 Å
   Li: 6 Li at 3.10 Å, 6 Ca at 3.63 Å
   Ca: 12 Li at 3.62 Å, 4 Ca at 3.79 Å

2) Fd-3m, 83.7 Å³ per formula unit, energy above the lowest 0 meV/atom
   Li: 6 Li at 3.09 Å, 6 Ca at 3.63 Å
   Ca: 12 Li at 3.63 Å, 4 Ca at 3.79 Å


## Li2CaTa2O7 polymorphs

1) Pnma, 135.4 Å³ per formula unit, energy above the lowest 0 meV/atom
   Li: 5 O at 1.94–2.22 Å
   Ca: 9 O at 2.33–3.14 Å
   Ta: 6 O at 1.86–2.09 Å
   O: 2 Ta at 2.09 Å, 3 Ca at 2.33–3.14 Å
   O: 1 Ta at 1.86 Å, 4 Li at 1.94–2.22 Å
   O: 2 Ta at 1.93–2.02 Å, 1 Li at 2.17 Å, 1 Ca at 2.59 Å
   O: 2 Ta at 1.96–2.05 Å, 2 Ca at 2.42–2.52 Å
2) Cmcm, 136.5 Å³ per formula unit, energy above the lowest 6 meV/atom
   Li: 5 O at 1.95–2.20 Å
   Ca: 11 O at 2.31–2.90 Å
   Ta: 6 O at 1.86–2.08 Å
   O: 2 Ta at 2.08 Å, 3 Ca at 2.31–2.79 Å
   O: 1 Ta at 1.86 Å, 4 Li at 1.95–2.20 Å
   O: 2 Ta at 1.97 Å, 1 Li at 2.12 Å, 2 Ca at 2.90 Å
   O: 2 Ta at 2.00 Å, 2 Ca at 2.47 Å
3) I4/mmm, 138.5 Å³ per formula unit, energy above the lowest 30 meV/atom
   Li: 4 O at 2.05 Å
   Ca: 12 O at 2.67–2.77 Å
   Ta: 6 O at 1.88–2.05 Å
   O: 2 Ta at 1.97 Å, 2 Ca at 2.67 Å
   O: 1 Ta at 1.88 Å, 4 Li at 2.05 Å
   O: 2 Ta at 2.05 Å, 4 Ca at 2.77 Å


## Li2CaTl polymorphs (±0.6 kcal/mol)

a) I-4m2, 94.9 Å³ per formula unit, energy above the lowest 4.9 kcal/mol; a = 5.112 Å, c = 7.263 Å
   Li (0.000, 0.500, 0.250): 4 Li at 3.14 Å, 4 Ca at 3.14 Å
   Li (0.000, 0.000, 0.000): 4 Li at 3.14 Å, 4 Tl at 3.14 Å, 6 Ca at 3.61–3.63 Å
   Ca (0.000, 0.000, 0.500): 10 Li at 3.14–3.63 Å, 4 Tl at 3.14 Å
   Tl (0.500, 0.000, 0.250): 4 Li at 3.14 Å, 4 Ca at 3.14 Å

b) Fm-3m, 84.9 Å³ per formula unit, energy above the lowest 0.0 kcal/mol; a = 6.977 Å
   Li (0.750, 0.750, 0.250): 4 Tl at 3.02 Å, 4 Ca at 3.02 Å
   Ca (0.500, 0.500, 0.500): 8 Li at 3.02 Å, 6 Tl at 3.49 Å
   Tl (0.000, 0.500, 0.500): 8 Li at 3.02 Å, 6 Ca at 3.49 Å


## Li2CdPb polymorphs

A) F-43m, 79.5 Å³ per formula unit, energy above the lowest 0.7 kcal/mol; a = 6.824 Å
   Li (0.000, 0.000, 0.000): 4 Li at 2.96 Å, 4 Pb at 2.96 Å
   Li (0.250, 0.750, 0.250): 4 Li at 2.96 Å, 4 Cd at 2.96 Å, 6 Pb at 3.41 Å
   Cd (0.500, 0.500, 0.500): 4 Pb at 2.96 Å, 4 Li at 2.96 Å
   Pb (0.250, 0.750, 0.750): 10 Li at 2.96–3.41 Å, 4 Cd at 2.96 Å

B) Fm-3m, 75.4 Å³ per formula unit, energy above the lowest 0.0 kcal/mol; a = 6.707 Å
   Li (0.250, 0.750, 0.750): 4 Pb at 2.90 Å, 4 Cd at 2.90 Å
   Cd (0.000, 0.000, 0.000): 8 Li at 2.90 Å, 6 Pb at 3.35 Å
   Pb (0.000, 0.000, 0.500): 8 Li at 2.90 Å, 6 Cd at 3.35 Å


## Li2CdTl polymorphs

a) Fm-3m, 72.2 Å³ per formula unit, relative energy 1.1 kcal/mol
   Li: 4 Tl at 2.86 Å, 4 Cd at 2.86 Å
   Tl: 8 Li at 2.86 Å, 6 Cd at 3.30 Å
   Cd: 8 Li at 2.86 Å, 6 Tl at 3.30 Å
b) P4/mmm, 72.7 Å³ per formula unit, relative energy 1.5 kcal/mol
   Li: 4 Cd at 2.87 Å, 4 Tl at 2.87 Å
   Tl: 8 Li at 2.87 Å, 4 Cd at 3.29 Å, 2 Tl at 3.36 Å
   Cd: 8 Li at 2.87 Å, 4 Tl at 3.29 Å, 2 Cd at 3.36 Å
c) F-43m, 75.8 Å³ per formula unit, relative energy 0.0 kcal/mol
   Li: 4 Tl at 2.91 Å, 4 Li at 2.91 Å, 6 Cd at 3.36 Å
   Li: 4 Cd at 2.91 Å, 4 Li at 2.91 Å, 6 Tl at 3.36 Å
   Tl: 10 Li at 2.91–3.36 Å, 4 Cd at 2.91 Å
   Cd: 4 Tl at 2.91 Å, 10 Li at 2.91–3.36 Å


## Li2CeSmMo4O16 polymorphs (±16 kJ/mol)

A) P-4, 304.2 Å³ per formula unit, relative energy 4.5 kJ/mol; a = 5.206 Å, c = 11.227 Å
   Li: 6 O at 2.35–2.47 Å
   Ce: 8 O at 2.45–2.46 Å
   Sm: 8 O at 2.38–2.44 Å
   Mo: 4 O at 1.77 Å
   O: 1 Mo at 1.77 Å, 0 to 1 Sm at 2.38–2.44 Å, 0 to 1 Li at 2.35–2.47 Å, 0 to 1 Ce at 2.45–2.46 Å
B) P1, 307.5 Å³ per formula unit, relative energy 0.0 kJ/mol; a = 5.182 Å, b = 5.241 Å, c = 11.327 Å, α = 90.9 °, β = 91.3 °, γ = 90.0 °
   Li: 4 O at 2.05–2.46 Å
   Ce: 8 O at 2.45–2.47 Å
   Sm: 8 O at 2.38–2.44 Å
   Mo: 4 to 5 O at 1.75–2.69 Å
   O: 1 to 2 Mo at 1.75–2.69 Å, 0 to 1 Sm at 2.38–2.44 Å, 0 to 1 Ce at 2.45–2.47 Å, 0 to 1 Li at 2.05–2.46 Å